## Crystal structure (calculated, ±1.2 kcal/mol per atom)

### ZrAu
Space group P4/mmm (No. 123), 2 atoms in the conventional cell
Cell: a = 3.078 Å, c = 4.014 Å
Zr ×1 at 0.5000 0.5000 0.0000
Au ×1 at 0.0000 0.0000 0.5000
Volume 38.0 Å³ per formula unit, formation energy -22 kcal/mol

---

## Crystal structures (±3 kJ/mol per atom)

MgCu2O4
Space group Pnma (No. 62), 28 atoms in the conventional cell
Cell: a = 8.756 Å, b = 2.856 Å, c = 10.181 Å
Mg ×4 at 0.7423 0.7500 0.8381; neighbours 8 O at 2.18–2.57 Å
Cu ×4 at 0.9073 0.2500 0.5981; neighbours 6 O at 1.91–2.01 Å
Cu ×4 at 0.0557 0.7500 0.8831; neighbours 6 O at 1.92–2.00 Å
O ×4 at 0.4043 0.2500 0.5730; neighbours 3 Cu at 1.96–2.00 Å, 2 Mg at 2.21 Å
O ×4 at 0.5448 0.2500 0.2160; neighbours 3 Cu at 1.91 Å, 2 Mg at 2.24–2.57 Å
O ×4 at 0.1222 0.2500 0.5380; neighbours 3 Cu at 1.98–2.01 Å, 2 Mg at 2.18 Å
O ×4 at 0.3006 0.7500 0.3223; neighbours 3 Cu at 1.99 Å, 2 Mg at 2.20 Å
Volume 63.6 Å³ per formula unit, formation energy -768 kJ/mol

PbSnS2
Space group Pmc2_1 (No. 26), 8 atoms in the conventional cell
Cell: a = 4.023 Å, b = 4.318 Å, c = 11.316 Å
Sn ×2 at 0.5000 0.8732 0.3755; neighbours 5 S at 2.56–3.31 Å
Pb ×2 at 0.0000 0.6361 0.6152; neighbours 6 S at 2.77–3.32 Å
S ×2 at 0.0000 0.7330 0.8577; neighbours 4 Sn at 2.64–3.31 Å, 2 Pb at 2.78–3.32 Å
S ×2 at 0.5000 0.7936 0.1516; neighbours 1 Sn at 2.56 Å, 4 Pb at 2.77–3.21 Å
Volume 98.3 Å³ per formula unit, formation energy -199 kJ/mol